# Crystal structures (calculated, from a machine-learned potential, ±6 kJ/mol per atom)

PaCu2Al
Space group Fm-3m (No. 225), 16 atoms in the conventional cell
Cell: a = 6.477 Å
Pa ×4 at 0.0000 0.0000 0.0000
Al ×4 at 0.5000 0.5000 0.5000
Cu ×8 at 0.2500 0.7500 0.2500
Volume 67.9 Å³ per formula unit, formation energy -78 kJ/mol
Same arrangement of atoms: DyLuRu2, HoLuIr2, LiPaRu2, YRh2Zn

CaBiMoO5
Space group P2_1/c (No. 14), 32 atoms in the conventional cell
Cell: a = 5.691 Å, b = 12.068 Å, c = 8.558 Å, β = 111.57 °
Ca ×4 at 0.4374 0.9148 0.8153
Bi ×4 at 0.9537 0.1026 0.8530
Mo ×4 at 0.8110 0.6435 0.0193
O ×4 at 0.2303 0.0747 0.6747
O ×4 at 0.7051 0.9256 0.6637
O ×4 at 0.8617 0.1929 0.3778
O ×4 at 0.2210 0.5271 0.4845
O ×4 at 0.2831 0.2937 0.5074
Volume 136.7 Å³ per formula unit, formation energy -1591 kJ/mol

KEu2Cl7
Space group P2_1/c (No. 14), 40 atoms in the conventional cell
Cell: a = 6.935 Å, b = 12.720 Å, c = 12.570 Å, β = 91.93 °
K ×4 at 0.3033 0.7804 0.0362
Eu ×4 at 0.2897 0.4601 0.2391
Eu ×4 at 0.2069 0.1572 0.2430
Cl ×4 at 0.4075 0.0141 0.1266
Cl ×4 at 0.2429 0.3114 0.3984
Cl ×4 at 0.0139 0.3263 0.1600
Cl ×4 at 0.4625 0.0678 0.3848
Cl ×4 at 0.9224 0.0652 0.1181
Cl ×4 at 0.5028 0.2865 0.1802
Cl ×4 at 0.9443 0.0908 0.3823
Volume 277.0 Å³ per formula unit, formation energy -2307 kJ/mol

Lu4RuGe8
Space group Pmm2 (No. 25), 13 atoms in the conventional cell
Cell: a = 3.903 Å, b = 4.052 Å, c = 15.735 Å
Lu ×1 at 0.0000 0.0000 0.0949
Lu ×1 at 0.0000 0.5000 0.6120
Lu ×1 at 0.5000 0.5000 0.4001
Lu ×1 at 0.5000 0.0000 0.8960
Ge ×1 at 0.0000 0.0000 0.4669
Ge ×1 at 0.0000 0.5000 0.9392
Ge ×1 at 0.5000 0.5000 0.0486
Ge ×1 at 0.5000 0.0000 0.5711
Ge ×1 at 0.0000 0.5000 0.2293
Ge ×1 at 0.0000 0.0000 0.7516
Ge ×1 at 0.5000 0.0000 0.2266
Ge ×1 at 0.5000 0.5000 0.7565
Ru ×1 at 0.0000 0.0000 0.3141
Volume 248.9 Å³ per formula unit, formation energy -726 kJ/mol

CoVO4
Space group Cmcm (No. 63), 24 atoms in the conventional cell
Cell: a = 5.446 Å, b = 8.095 Å, c = 5.726 Å
V ×4 at 0.5000 0.8548 0.2500
Co ×4 at 0.0000 0.0000 0.0000
O ×8 at 0.5000 0.7312 0.0207
O ×8 at 0.2295 0.9853 0.2500
Volume 63.1 Å³ per formula unit, formation energy -1077 kJ/mol

ZnFe2Se4O12
Space group Pc (No. 7), 38 atoms in the conventional cell
Cell: a = 8.165 Å, b = 7.976 Å, c = 8.003 Å, β = 92.23 °
Zn ×2 at 0.8370 0.4010 0.3438
Fe ×2 at 0.0001 0.2367 0.7496
Fe ×2 at 0.4905 0.2637 0.2430
Se ×2 at 0.8088 0.9020 0.5500
Se ×2 at 0.1785 0.4313 0.4521
Se ×2 at 0.5843 0.6816 0.1667
Se ×2 at 0.3211 0.9420 0.4184
O ×2 at 0.8804 0.0315 0.7021
O ×2 at 0.0127 0.6898 0.0093
O ×2 at 0.2255 0.8384 0.2548
O ×2 at 0.6333 0.3337 0.4606
O ×2 at 0.7303 0.2530 0.1727
O ×2 at 0.9814 0.8052 0.4929
O ×2 at 0.4220 0.7777 0.5096
O ×2 at 0.7712 0.3681 0.7594
O ×2 at 0.2797 0.2835 0.3517
O ×2 at 0.4791 0.0288 0.3150
O ×2 at 0.0626 0.5185 0.2928
O ×2 at 0.4755 0.4911 0.6960
Volume 260.4 Å³ per formula unit, formation energy -2258 kJ/mol


# Crystal structures (±0.05 eV/atom)

NdNO6
Space group C2 (No. 5), 32 atoms in the conventional cell
Cell: a = 15.077 Å, b = 4.391 Å, c = 6.951 Å, β = 104.70 °
Nd ×4; neighbours 11 O at 2.39–3.18 Å
N ×4; neighbours 3 O at 1.21–1.30 Å
O ×4; neighbours 1 N at 1.30 Å, 2 Nd at 2.53–2.63 Å
O ×4; neighbours 1 Nd at 2.61 Å
O ×4; neighbours 1 O at 1.50 Å, 3 Nd at 2.39–2.49 Å
O ×4; neighbours 1 O at 1.50 Å, 3 Nd at 2.39–2.42 Å
O ×4; neighbours 1 N at 1.21 Å, 1 Nd at 3.18 Å
O ×4; neighbours 1 N at 1.25 Å, 1 Nd at 2.58 Å
Volume 111.3 Å³ per formula unit, formation energy -0.983 eV/atom

CaPrV2O6
Space group Pc (No. 7), 20 atoms in the conventional cell
Cell: a = 5.382 Å, b = 5.463 Å, c = 9.282 Å, β = 125.14 °
Ca ×2; neighbours 10 O at 2.36–3.10 Å
Pr ×2; neighbours 12 O at 2.36–3.27 Å
V ×2; neighbours 6 O at 1.86–1.98 Å
V ×2; neighbours 6 O at 1.96–2.01 Å
O ×2; neighbours 2 V at 1.87–2.01 Å, 2 Pr at 2.38–3.04 Å, 2 Ca at 2.44–3.10 Å
O ×2; neighbours 2 V at 1.96 Å, 2 Pr at 2.36–3.26 Å, 2 Ca at 2.58–2.66 Å
O ×2; neighbours 2 V at 1.96 Å, 2 Pr at 2.37–3.27 Å, 2 Ca at 2.58–2.64 Å
O ×2; neighbours 2 V at 1.96–1.98 Å, 1 Ca at 2.37 Å, 2 Pr at 2.59–2.67 Å
O ×2; neighbours 2 V at 1.97 Å, 1 Ca at 2.37 Å, 2 Pr at 2.59–2.65 Å
O ×2; neighbours 2 V at 1.86–2.01 Å, 2 Ca at 2.36–3.06 Å, 2 Pr at 2.47–3.07 Å
Volume 111.6 Å³ per formula unit, formation energy -3.121 eV/atom

Li2Cr3FeO8
Space group Cc (No. 9), 56 atoms in the conventional cell
Cell: a = 5.731 Å, b = 9.936 Å, c = 9.389 Å, β = 90.52 °
Li ×4; neighbours 4 O at 1.91–1.94 Å
Li ×4; neighbours 4 O at 1.73–1.91 Å
Cr ×4; neighbours 6 O at 1.90–1.94 Å
Cr ×4; neighbours 6 O at 1.93–2.00 Å
Cr ×4; neighbours 6 O at 1.89–1.93 Å
Fe ×4; neighbours 6 O at 1.98–2.11 Å
O ×4; neighbours 1 Li at 1.91 Å, 2 Cr at 1.93 Å, 1 Fe at 2.04 Å
O ×4; neighbours 2 Cr at 1.90–1.96 Å, 1 Li at 1.92 Å, 1 Fe at 2.07 Å
O ×4; neighbours 3 Cr at 1.93 Å, 1 Li at 1.94 Å
O ×4; neighbours 1 Li at 1.73 Å, 3 Cr at 1.92 Å
O ×4; neighbours 1 Li at 1.90 Å, 2 Cr at 1.91–2.00 Å, 1 Fe at 1.98 Å
O ×4; neighbours 2 Cr at 1.92 Å, 1 Li at 1.94 Å, 1 Fe at 2.11 Å
O ×4; neighbours 2 Cr at 1.89–1.95 Å, 1 Li at 1.91 Å, 1 Fe at 2.06 Å
O ×4; neighbours 1 Li at 1.90 Å, 2 Cr at 1.91–1.99 Å, 1 Fe at 1.99 Å
Volume 133.7 Å³ per formula unit, formation energy -2.098 eV/atom

CaAu2Hg
Space group I-4m2 (No. 119), 8 atoms in the conventional cell
Cell: a = 4.396 Å, c = 8.327 Å
Ca ×2; neighbours 8 Au at 3.03–3.11 Å, 4 Hg at 3.03 Å, 4 Ca at 4.40 Å
Hg ×2; neighbours 8 Au at 3.03–3.11 Å, 4 Ca at 3.03 Å
Au ×2; neighbours 4 Hg at 3.03 Å, 4 Au at 3.03 Å, 4 Ca at 3.11 Å
Au ×2; neighbours 4 Ca at 3.03 Å, 4 Au at 3.03 Å, 4 Hg at 3.11 Å
Volume 80.5 Å³ per formula unit, formation energy -0.437 eV/atom
Same arrangement of atoms: ZrPdAu2